## Relaxed crystal structure (calculated, from a machine-learned potential, ±3 kJ/mol per atom)

### Rb2S2O7
Space group P-1 (No. 2), 44 atoms in the conventional cell
Cell: a = 7.527 Å, b = 7.580 Å, c = 12.763 Å, α = 98.80 °, β = 91.88 °, γ = 93.93 °
Rb ×2; neighbours 9 O at 2.82–3.75 Å
Rb ×2; neighbours 10 O at 2.86–3.70 Å
Rb ×2; neighbours 10 O at 2.85–3.65 Å
Rb ×2; neighbours 10 O at 2.85–3.61 Å
S ×2; neighbours 4 O at 1.44–1.63 Å
S ×2; neighbours 4 O at 1.44–1.65 Å
S ×2; neighbours 4 O at 1.43–1.65 Å
S ×2; neighbours 4 O at 1.44–1.64 Å
O ×2; neighbours 2 S at 1.63 Å, 1 Rb at 3.26 Å
O ×2; neighbours 1 S at 1.44 Å, 3 Rb at 2.85–3.70 Å
O ×2; neighbours 1 S at 1.44 Å, 3 Rb at 2.84–3.04 Å
O ×2; neighbours 1 S at 1.44 Å, 2 Rb at 2.82–3.02 Å
O ×2; neighbours 1 S at 1.45 Å, 3 Rb at 2.86–2.90 Å
O ×2; neighbours 1 S at 1.45 Å, 4 Rb at 2.90–3.75 Å
O ×2; neighbours 1 S at 1.44 Å, 3 Rb at 2.91–3.13 Å
O ×2; neighbours 1 S at 1.44 Å, 3 Rb at 2.87–3.22 Å
O ×2; neighbours 1 S at 1.45 Å, 3 Rb at 2.91–3.02 Å
O ×2; neighbours 1 S at 1.44 Å, 3 Rb at 2.91–3.65 Å
O ×2; neighbours 1 S at 1.44 Å, 4 Rb at 2.85–3.61 Å
O ×2; neighbours 1 S at 1.43 Å, 2 Rb at 2.85–2.92 Å
O ×2; neighbours 2 S at 1.64–1.65 Å, 2 Rb at 2.89–3.42 Å
O ×2; neighbours 1 S at 1.44 Å, 3 Rb at 2.87–2.97 Å
Volume 179.3 Å³ per formula unit, formation energy -2020 kJ/mol